Crystal structures of Fe2C4Cl2O9 (calculated, ±11 kJ/mol)

1) Fdd2, 363.7 Å³ per formula unit, relative energy 0.0 kJ/mol
   Fe: 5 O at 1.75–2.07 Å, 1 Cl at 2.15 Å
   C: 2 O at 1.24–1.26 Å, 1 C at 1.53 Å
   Cl: 1 Fe at 2.15 Å
   O: 0 to 1 C at 1.24–1.26 Å, 1 to 2 Fe at 1.75–2.07 Å
2) P1, 207.4 Å³ per formula unit, relative energy 12.5 kJ/mol
   Fe: 5 to 6 O at 1.79–2.25 Å, 0 to 1 Cl at 2.16 Å
   C: 2 O at 1.20–1.34 Å, 1 C at 1.54–1.55 Å
   Cl: 0 to 1 Fe at 2.16 Å, 0 to 1 O at 1.70 Å
   O: 0 to 1 C at 1.20–1.34 Å, 0 to 1 Cl at 1.70 Å, 0 to 3 Fe at 1.79–2.25 Å

Crystal structures of Fe2CoGa (±7 meV/atom)

A) Fm-3m, 48.0 Å³ per formula unit, energy above the lowest 104 meV/atom
   Ga: 8 Fe at 2.50 Å, 6 Co at 2.88 Å
   Fe: 4 Co at 2.50 Å, 4 Ga at 2.50 Å, 6 Fe at 2.88 Å
   Co: 8 Fe at 2.50 Å, 6 Ga at 2.88 Å
B) F-43m, 46.9 Å³ per formula unit, energy above the lowest 0 meV/atom
   Ga: 10 Fe at 2.48–2.86 Å, 4 Co at 2.48 Å
   Fe: 4 Ga at 2.48 Å, 4 Fe at 2.48 Å, 6 Co at 2.86 Å
   Fe: 4 Fe at 2.48 Å, 4 Co at 2.48 Å, 6 Ga at 2.86 Å
   Co: 10 Fe at 2.48–2.86 Å, 4 Ga at 2.48 Å

Crystal structures of Fe2H2CPO7 (±2 kcal/mol)

1) P2_1/c, 143.7 Å³ per formula unit, energy above the lowest 30.8 kcal/mol; a = 7.599 Å, b = 5.338 Å, c = 14.907 Å, β = 108.1 °
   Fe: 5 to 6 O at 2.02–2.38 Å
   P: 4 O at 1.52–1.58 Å
   H: 1 O at 0.98–1.00 Å
   C: 2 O at 1.25 Å, 1 C at 1.54 Å
   O: 0 to 1 H at 0.98–1.00 Å, 0 to 1 P at 1.52–1.58 Å, 1 to 3 Fe at 2.02–2.38 Å, 0 to 1 C at 1.25 Å

2) P2_1/c, 132.9 Å³ per formula unit, energy above the lowest 0.0 kcal/mol; a = 7.927 Å, b = 4.789 Å, c = 15.574 Å, β = 116.0 °
   Fe: 6 O at 2.00–2.51 Å
   P: 4 O at 1.52–1.57 Å
   H: 1 O at 0.98 Å
   C: 2 O at 1.24–1.26 Å, 1 C at 1.54 Å
   O: 0 to 1 P at 1.52–1.57 Å, 1 to 3 Fe at 2.00–2.51 Å, 0 to 2 H at 0.98 Å, 0 to 1 C at 1.24–1.26 Å

Crystal structures of Fe2H4P2NO8 (±7 meV/atom)

1) C2/c, 173.3 Å³ per formula unit, relative energy 99 meV/atom; a = 19.922 Å, b = 15.527 Å, c = 10.358 Å, β = 120.1 °
   Fe: 6 O at 1.99–2.54 Å
   P: 4 O at 1.50–1.63 Å
   H: 0 to 1 N at 1.02–1.05 Å, 0 to 1 O at 0.96–1.00 Å
   N: 2 to 3 H at 1.02–1.05 Å, 1 N at 1.44 Å
   O: 1 P at 1.50–1.63 Å, 1 to 2 Fe at 1.99–2.54 Å, 0 to 1 H at 0.96–1.00 Å
2) C2/c, 158.6 Å³ per formula unit, relative energy 0 meV/atom; a = 19.906 Å, b = 14.691 Å, c = 9.931 Å, β = 119.1 °
   Fe: 6 O at 1.94–2.23 Å
   P: 4 O at 1.52–1.55 Å
   H: 1 N at 1.02–1.04 Å
   N: 4 H at 1.02–1.04 Å
   O: 1 P at 1.52–1.55 Å, 1 to 2 Fe at 1.94–2.23 Å

Crystal structures of Fe2H6C2P2O13 (±16 kJ/mol)

1) P2_1, 277.3 Å³ per formula unit, relative energy 77.5 kJ/mol
   Fe: 6 O at 1.90–2.11 Å
   P: 1 H at 1.39 Å, 3 O at 1.52–1.54 Å
   H: 0 to 1 O at 0.98 Å, 0 to 1 P at 1.39 Å
   C: 2 O at 1.25 Å, 1 C at 1.54 Å
   O: 0 to 1 P at 1.52–1.54 Å, 0 to 1 Fe at 1.90–2.11 Å, 0 to 2 H at 0.98 Å, 0 to 1 C at 1.25 Å

2) P2_1, 276.4 Å³ per formula unit, relative energy 0.0 kJ/mol
   Fe: 5 to 6 O at 1.99–2.47 Å
   P: 3 to 4 O at 1.50–1.66 Å
   H: 1 O at 0.97–0.99 Å
   C: 2 O at 1.24 Å, 1 C at 1.55 Å
   O: 0 to 2 P at 1.50–1.66 Å, 0 to 1 Fe at 1.99–2.47 Å, 0 to 2 H at 0.97–0.99 Å, 0 to 1 O at 1.44 Å, 0 to 1 C at 1.24 Å

Crystal structures of Fe2O3 (±3 kJ/mol)

1) R-3c, 49.5 Å³ per formula unit, relative energy 0.0 kJ/mol; a = 5.017 Å, c = 13.620 Å
   Fe: 6 O at 1.94–2.09 Å
   O: 4 Fe at 1.94–2.09 Å
2) P4_12_12, 53.9 Å³ per formula unit, relative energy 19.8 kJ/mol; a = 8.322 Å, c = 24.896 Å
   Fe: 4 to 6 O at 1.84–2.15 Å
   O: 3 to 4 Fe at 1.84–2.15 Å
3) Ia-3, 50.9 Å³ per formula unit, relative energy 9.5 kJ/mol; a = 9.339 Å
   Fe: 6 O at 1.95–2.07 Å
   O: 4 Fe at 1.95–2.07 Å